Relaxed crystal structures (computed, ±1.2 kcal/mol per atom)

### CsSnCl3
Space group P2_1/c (No. 14), 20 atoms in the conventional cell
Cell: a = 5.730 Å, b = 7.204 Å, c = 16.569 Å, β = 106.65 °
Cs ×4 at 0.8998 0.9968 0.6544
Sn ×4 at 0.6317 0.0216 0.8928
Cl ×4 at 0.0632 0.0169 0.8767
Cl ×4 at 0.6905 0.3406 0.9549
Cl ×4 at 0.4769 0.3188 0.2516
Volume 163.8 Å³ per formula unit, formation energy -193 kcal/mol

### UTe6O6F30
Space group C2/m (No. 12), 86 atoms in the conventional cell
Cell: a = 10.081 Å, b = 16.039 Å, c = 9.952 Å, β = 118.29 °
U ×2 at 0.5000 0.5000 0.0000
Te ×8 at 0.7472 0.6708 0.2787
Te ×4 at 0.2646 0.5000 0.2103
O ×8 at 0.3476 0.5904 0.8732
O ×4 at 0.5839 0.5000 0.8480
F ×8 at 0.1620 0.4197 0.0683
F ×8 at 0.9317 0.3680 0.3164
F ×8 at 0.7482 0.4003 0.4224
F ×8 at 0.2534 0.7439 0.8621
F ×8 at 0.1607 0.7497 0.5746
F ×8 at 0.6356 0.5805 0.6481
F ×4 at 0.1166 0.5000 0.2658
F ×8 at 0.0638 0.2108 0.2443
Volume 708.5 Å³ per formula unit, formation energy -2072 kcal/mol

### BaV4O7
Space group P1 (No. 1), 24 atoms in the conventional cell
Cell: a = 6.008 Å, b = 6.754 Å, c = 9.278 Å, α = 92.31 °, β = 96.36 °, γ = 115.04 °
Ba ×1 at 0.7170 0.3517 0.4464
Ba ×1 at 0.3798 0.6602 0.0243
V ×1 at 0.4173 0.1862 0.8744
V ×1 at 0.0711 0.7728 0.2507
V ×1 at 0.1888 0.3063 0.2585
V ×1 at 0.8762 0.6433 0.8192
V ×1 at 0.7814 0.1239 0.7400
V ×1 at 0.6783 0.8474 0.3610
V ×1 at 0.1303 0.0330 0.5754
V ×1 at 0.9563 0.0198 0.0094
O ×1 at 0.2671 0.2462 0.0587
O ×1 at 0.9811 0.7762 0.4505
O ×1 at 0.2379 0.2570 0.4522
O ×1 at 0.9979 0.7607 0.0199
O ×1 at 0.6574 0.0512 0.9253
O ×1 at 0.7785 0.0084 0.5507
O ×1 at 0.9012 0.9795 0.2189
O ×1 at 0.0506 0.9879 0.7942
O ×1 at 0.9730 0.4329 0.7569
O ×1 at 0.5203 0.5615 0.2823
O ×1 at 0.4110 0.9247 0.2773
O ×1 at 0.4604 0.1104 0.6755
O ×1 at 0.0145 0.4737 0.2312
O ×1 at 0.5524 0.4851 0.8387
Volume 168.7 Å³ per formula unit, formation energy -663 kcal/mol

### Li3W
Space group P2_1/m (No. 11), 8 atoms in the conventional cell
Cell: a = 6.551 Å, b = 3.030 Å, c = 6.974 Å, β = 94.40 °
Li ×2 at 0.6025 0.2500 0.6523
Li ×2 at 0.1580 0.2500 0.6185
Li ×2 at 0.0996 0.2500 0.1360
W ×2 at 0.3796 0.7500 0.9167
Volume 69.0 Å³ per formula unit, formation energy 46 kcal/mol

* * *

### MgGa2
Space group C2/m (No. 12), 12 atoms in the conventional cell
Cell: a = 12.731 Å, b = 3.148 Å, c = 5.861 Å, β = 107.20 °
Mg ×4 at 0.6584 0.0000 0.0835; neighbours 8 Ga at 2.90–2.97 Å, 4 Mg at 3.15–3.20 Å
Ga ×4 at 0.8316 0.5000 0.4100; neighbours 6 Ga at 2.85–3.03 Å, 4 Mg at 2.92–2.93 Å
Ga ×4 at 0.5027 0.5000 0.2673; neighbours 5 Ga at 2.75–3.00 Å, 4 Mg at 2.90–2.97 Å
Volume 56.1 Å³ per formula unit, formation energy -5 kcal/mol

---

### Na3YSn3Si3S3O24
Space group P1 (No. 1), 111 atoms in the conventional cell
Cell: a = 8.725 Å, b = 8.774 Å, c = 22.463 Å, α = 89.21 °, β = 89.57 °, γ = 60.61 °
Na: neighbours 5 to 7 O at 2.24–3.00 Å
Y: neighbours 6 to 7 O at 2.09–2.82 Å
Si: neighbours 4 O at 1.58–1.66 Å
Sn: neighbours 6 O at 1.91–2.40 Å
S: neighbours 4 O at 1.44–1.50 Å
O: neighbours 0 to 1 S at 1.44–1.50 Å, 0 to 1 Y at 2.09–2.82 Å, 0 to 1 Si at 1.58–1.66 Å, 0 to 2 Na at 2.24–3.00 Å, 0 to 1 Sn at 1.91–2.40 Å
Volume 499.4 Å³ per formula unit, formation energy -1938 kcal/mol

---

### Al2H6P2NO11
Space group P2_12_12_1 (No. 19), 88 atoms in the conventional cell
Cell: a = 9.364 Å, b = 9.411 Å, c = 9.659 Å
Al ×4 at 0.6687 0.5217 0.1796; neighbours 6 O at 1.82–2.00 Å
Al ×4 at 0.8779 0.2250 0.1360; neighbours 5 O at 1.77–1.93 Å
P ×4 at 0.9333 0.4486 0.3653; neighbours 4 O at 1.52–1.55 Å
P ×4 at 0.5526 0.2284 0.1452; neighbours 4 O at 1.50–1.54 Å
H ×4 at 0.9462 0.1656 0.4322; neighbours 1 N at 1.03 Å
H ×4 at 0.7597 0.2232 0.6590; neighbours 1 O at 0.99 Å
H ×4 at 0.8683 0.0252 0.5116; neighbours 1 N at 1.02 Å
H ×4 at 0.4956 0.3837 0.4052; neighbours 1 N at 1.03 Å
H ×4 at 0.5377 0.4842 0.5409; neighbours 1 N at 1.03 Å
H ×4 at 0.7208 0.5893 0.4821; neighbours 1 O at 0.98 Å
N ×4 at 0.4602 0.4180 0.5007; neighbours 4 H at 1.02 Å
O ×4 at 0.7937 0.5210 0.3261; neighbours 1 P at 1.52 Å, 1 Al at 1.84 Å
O ×4 at 0.7626 0.0792 0.7978
O ×4 at 0.4442 0.1334 0.2114; neighbours 1 P at 1.50 Å, 1 Al at 1.82 Å
O ×4 at 0.5641 0.3656 0.2295; neighbours 1 P at 1.53 Å, 1 Al at 1.83 Å
O ×4 at 0.9397 0.0391 0.1786; neighbours 1 P at 1.52 Å, 1 Al at 1.89 Å
O ×4 at 0.5667 0.5786 0.0223; neighbours 1 P at 1.54 Å, 1 Al at 1.87 Å
O ×4 at 0.5080 0.2634 0.9971; neighbours 1 P at 1.53 Å, 1 Al at 1.77 Å
O ×4 at 0.7687 0.6930 0.1044; neighbours 1 H at 0.99 Å, 1 Al at 2.00 Å
O ×4 at 0.9436 0.3009 0.2951; neighbours 1 P at 1.55 Å, 1 Al at 1.80 Å
O ×4 at 0.8021 0.4076 0.0807; neighbours 1 H at 0.98 Å, 2 Al at 1.90–1.93 Å
O ×4 at 0.6990 0.1533 0.1379; neighbours 1 P at 1.54 Å, 1 Al at 1.81 Å
Volume 212.8 Å³ per formula unit, formation energy -900 kcal/mol